Relaxed crystal structures (calculated, from a machine-learned potential, ±5 kJ/mol per atom)

### Na2InBi
Space group Imm2 (No. 44), 8 atoms in the conventional cell
Cell: a = 4.731 Å, b = 8.576 Å, c = 6.126 Å
Na ×4; neighbours 3 Bi at 3.16 Å, 4 In at 3.40–3.66 Å, 5 Na at 3.51–3.95 Å
In ×2; neighbours 2 Bi at 3.12 Å, 8 Na at 3.40–3.66 Å
Bi ×2; neighbours 2 In at 3.12 Å, 6 Na at 3.16 Å
Volume 124.3 Å³ per formula unit, formation energy -95 kJ/mol

### Na3In2Bi3
Space group Pm (No. 6), 32 atoms in the conventional cell
Cell: a = 8.010 Å, b = 4.559 Å, c = 27.200 Å, β = 90.22 °
Na ×1; neighbours 5 Bi at 3.18–3.51 Å, 4 In at 3.53–3.76 Å, 3 Na at 3.92–4.07 Å
Na ×1; neighbours 5 Bi at 3.30–3.37 Å, 4 In at 3.38–3.67 Å, 2 Na at 3.90 Å
Na ×1; neighbours 5 Bi at 3.24–3.58 Å, 4 In at 3.52–3.70 Å, 3 Na at 3.90–4.08 Å
Na ×1; neighbours 5 Bi at 3.31–3.42 Å, 4 In at 3.40–3.50 Å, 1 Na at 4.07 Å
Na ×1; neighbours 5 Bi at 3.20–3.43 Å, 4 In at 3.39–3.55 Å, 2 Na at 3.83 Å
Na ×1; neighbours 5 Bi at 3.30–3.43 Å, 4 In at 3.42–3.50 Å, 1 Na at 4.08 Å
Na ×1; neighbours 5 Bi at 3.28–3.33 Å, 1 In at 3.49 Å, 3 Na at 3.92–4.11 Å
Na ×1; neighbours 5 Bi at 3.14–3.48 Å, 2 In at 3.52 Å, 3 Na at 3.90–3.93 Å
Na ×1; neighbours 5 Bi at 3.19–3.46 Å, 2 In at 3.58 Å, 3 Na at 3.90–4.10 Å
Na ×1; neighbours 5 Bi at 3.26–3.35 Å, 2 In at 3.45–3.69 Å, 3 Na at 3.83–4.11 Å
Na ×1; neighbours 6 Bi at 3.32–3.92 Å, 3 In at 3.52–3.80 Å, 1 Na at 3.93 Å
Na ×1; neighbours 5 Bi at 3.33–3.45 Å, 3 In at 3.63–3.66 Å, 1 Na at 4.10 Å
In ×1; neighbours 4 Bi at 2.98–3.04 Å, 4 Na at 3.52–3.80 Å
In ×1; neighbours 4 Bi at 2.99–3.07 Å, 4 Na at 3.58–3.66 Å
In ×1; neighbours 4 Bi at 2.90–3.13 Å, 5 Na at 3.40–3.76 Å
In ×1; neighbours 4 Bi at 2.91–2.97 Å, 5 Na at 3.39–3.67 Å
In ×1; neighbours 4 Bi at 2.96–3.20 Å, 5 Na at 3.42–3.70 Å
In ×1; neighbours 4 Bi at 2.92–3.14 Å, 4 Na at 3.50–3.53 Å
In ×1; neighbours 4 Bi at 2.93–2.99 Å, 6 Na at 3.38–3.69 Å
In ×1; neighbours 4 Bi at 2.92–3.13 Å, 4 Na at 3.50–3.52 Å
Bi ×1; neighbours 2 In at 2.93 Å, 5 Na at 3.20–3.28 Å
Bi ×1; neighbours 3 In at 2.98–3.04 Å, 5 Na at 3.30–3.48 Å
Bi ×1; neighbours 3 In at 2.99–3.07 Å, 5 Na at 3.33–3.46 Å
Bi ×1; neighbours 2 In at 2.90 Å, 5 Na at 3.18–3.35 Å
Bi ×1; neighbours 3 In at 2.97 Å, 5 Na at 3.30–3.36 Å
Bi ×1; neighbours 3 In at 2.97–3.05 Å, 5 Na at 3.24–3.38 Å
Bi ×1; neighbours 4 In at 2.99–3.14 Å, 5 Na at 3.42–3.51 Å
Bi ×1; neighbours 2 In at 2.91–2.99 Å, 5 Na at 3.28–3.37 Å
Bi ×1; neighbours 4 In at 2.98–3.20 Å, 5 Na at 3.43–3.59 Å
Bi ×1; neighbours 2 In at 2.92–2.94 Å, 5 Na at 3.24–3.33 Å
Bi ×1; neighbours 2 In at 2.92–2.97 Å, 6 Na at 3.14–3.92 Å
Bi ×1; neighbours 2 In at 2.92–2.96 Å, 5 Na at 3.19–3.31 Å
Volume 248.3 Å³ per formula unit, formation energy -200 kJ/mol

### NaIn2Bi
Space group I4/mmm (No. 139), 8 atoms in the conventional cell
Cell: a = 4.594 Å, c = 10.158 Å
Na ×2; neighbours 4 Bi at 3.25 Å, 8 In at 3.42 Å
In ×4; neighbours 4 In at 3.25 Å, 4 Bi at 3.42 Å, 4 Na at 3.42 Å
Bi ×2; neighbours 4 Na at 3.25 Å, 8 In at 3.42 Å
Volume 107.2 Å³ per formula unit, formation energy -55 kJ/mol